Crystal structure (calculated, from a machine-learned potential, ±0.03 eV per atom)

Na6Mg4Al4SiS11O48
Space group P1 (No. 1), 222 atoms in the conventional cell
Cell: a = 8.444 Å, b = 14.595 Å, c = 21.444 Å, α = 89.96 °, β = 89.87 °, γ = 89.98 °
Na: neighbours 6 to 9 O at 2.19–3.03 Å
Mg: neighbours 6 O at 1.90–2.24 Å
Al: neighbours 6 O at 1.72–2.05 Å
Si: neighbours 4 O at 1.59–1.64 Å
S: neighbours 4 O at 1.44–1.50 Å
O: neighbours 0 to 1 S at 1.44–1.50 Å, 0 to 1 Al at 1.72–2.05 Å, 0 to 3 Na at 2.19–3.03 Å, 0 to 1 Mg at 1.90–2.24 Å, 0 to 1 Si at 1.59–1.64 Å
Volume 880.9 Å³ per formula unit, formation energy -165.88 eV per formula unit